# Crystal structures (calculated, ±6 kJ/mol per atom)

### Tm4Pt
Space group Fd-3m (No. 227), 40 atoms in the conventional cell
Cell: a = 10.756 Å
Tm ×32; neighbours 1 Pt at 2.61 Å, 12 Tm at 3.35–4.26 Å
Pt ×8; neighbours 4 Tm at 2.61 Å
Volume 155.5 Å³ per formula unit, formation energy 10 kJ/mol

---

### Tm5Pt3
Space group P6_3/mcm (No. 193), 16 atoms in the conventional cell
Cell: a = 8.316 Å, c = 5.995 Å
Tm ×4; neighbours 6 Pt at 2.97 Å, 8 Tm at 3.00–3.50 Å
Tm ×6; neighbours 5 Pt at 2.87–3.21 Å, 10 Tm at 3.50–3.66 Å
Pt ×6; neighbours 9 Tm at 2.87–3.21 Å
Volume 179.5 Å³ per formula unit, formation energy -787 kJ/mol

---

### TmPt
Space group Pnma (No. 62), 8 atoms in the conventional cell
Cell: a = 6.842 Å, b = 4.434 Å, c = 5.484 Å
Tm ×4; neighbours 7 Pt at 2.84–2.97 Å, 10 Tm at 3.62–4.43 Å
Pt ×4; neighbours 7 Tm at 2.84–2.97 Å, 2 Pt at 2.85 Å
Volume 41.6 Å³ per formula unit, formation energy -242 kJ/mol

---

### Tm3Pt4
Space group R-3 (No. 148), 42 atoms in the conventional cell
Cell: a = 12.932 Å, c = 5.604 Å
Tm ×18; neighbours 9 Pt at 2.81–3.23 Å, 9 Tm at 3.35–4.34 Å
Pt ×3; neighbours 2 Pt at 2.80 Å, 6 Tm at 2.83 Å
Pt ×3; neighbours 2 Pt at 2.80 Å, 6 Tm at 2.91 Å
Pt ×18; neighbours 7 Tm at 2.81–3.23 Å, 3 Pt at 2.86–2.92 Å
Volume 135.3 Å³ per formula unit, formation energy -809 kJ/mol

---

### Tm2Pt
Space group Pnma (No. 62), 12 atoms in the conventional cell
Cell: a = 7.013 Å, b = 4.632 Å, c = 8.627 Å
Tm ×4; neighbours 4 Pt at 2.83–2.89 Å, 12 Tm at 3.35–4.63 Å
Tm ×4; neighbours 5 Pt at 2.84–3.48 Å, 12 Tm at 3.35–4.63 Å
Pt ×4; neighbours 9 Tm at 2.83–3.48 Å
Volume 70.1 Å³ per formula unit, formation energy -277 kJ/mol

---

### UPt3
Space group P6_3/mmc (No. 194), 8 atoms in the conventional cell
Cell: a = 5.713 Å, c = 4.924 Å
U ×2; neighbours 12 Pt at 2.86–2.98 Å, 6 U at 4.12 Å
Pt ×6; neighbours 8 Pt at 2.80–2.95 Å, 4 U at 2.86–2.98 Å
Volume 69.6 Å³ per formula unit, formation energy -317 kJ/mol

---

### U3Pt
Space group Fm-3m (No. 225), 16 atoms in the conventional cell
Cell: a = 6.785 Å
U ×8; neighbours 22 U at 2.94–4.80 Å, 4 Pt at 2.94 Å
U ×4; neighbours 20 U at 2.94–4.80 Å, 6 Pt at 3.39 Å
Pt ×4; neighbours 14 U at 2.94–3.39 Å
Volume 78.1 Å³ per formula unit, formation energy -108 kJ/mol

---

### UPt5
Space group F-43m (No. 216), 24 atoms in the conventional cell
Cell: a = 7.402 Å
U ×4; neighbours 16 Pt at 3.07–3.21 Å
Pt ×4; neighbours 12 Pt at 3.07 Å, 4 U at 3.21 Å
Pt ×16; neighbours 9 Pt at 2.61–3.07 Å, 3 U at 3.07 Å
Volume 101.4 Å³ per formula unit, formation energy -337 kJ/mol